Reactions of solids, 0 K (computed)

3 CdI2 + 2 YBr3 ⟶ 3 CdBr2 + 2 YI3
Formation energies (kcal/mol): CdI2 -49.1; YBr3 -199.3; CdBr2 -73.0; YI3 -150.9.
ΔE = 3×(-73.0) + 2×(-150.9) − 3×(-49.1) − 2×(-199.3) ≈ 25 ± 3 kcal/mol

2 CaO + HfI4 ⟶ 2 CaI2 + HfO2
Formation energies (kcal/mol): CaO -151.8; HfI4 -118.6; CaI2 -128.4; HfO2 -268.2.
ΔE = 2×(-128.4) + 1×(-268.2) − 2×(-151.8) − 1×(-118.6) ≈ -103 ± 3 kcal/mol

3 Rb2S + 2 YI3 ⟶ 6 RbI + Y2S3
Formation energies (kcal/mol): Rb2S -83.8; YI3 -150.9; RbI -79.7; Y2S3 -280.9.
ΔE = 6×(-79.7) + 1×(-280.9) − 3×(-83.8) − 2×(-150.9) ≈ -206 ± 9 kcal/mol

* * *

3 CdI2 + Nd2O3 ⟶ 3 CdO + 2 NdI3   465 ± 20 kJ/mol
K2S + SrCl2 ⟶ 2 KCl + SrS   -153 ± 13 kJ/mol

* * *

Mixtures of solids and their lowest-energy products at 0 K

CdI2 + PbI2: no products of lower energy found
Sc2Se3 + GeSe2: no products of lower energy found
LiBr + WBr4: no products of lower energy found
OsCl4 + 2 Pd = Os + 2 PdCl2   −120 ± 13 kJ/mol
PrBr3 + SnBr4: no products of lower energy found
CaI2 + CrI3: no products of lower energy found
XeF4 + NaF: no products of lower energy found
BeS + FeS: no products of lower energy found
IrF3 + RhF3: no products of lower energy found
AlCl3 + Sc = Al + ScCl3   −240 ± 10 kJ/mol